# Crystal structure (computed, ±0.04 eV per atom)

La2UTe4
Space group I-42d (No. 122), 28 atoms in the conventional cell
Cell: a = 9.492 Å, c = 9.504 Å
La ×8; neighbours 8 Te at 3.22–3.37 Å, 4 La at 4.43 Å, 4 U at 4.44 Å
U ×4; neighbours 8 Te at 3.19–3.34 Å, 8 La at 4.44 Å
Te ×16; neighbours 2 U at 3.19–3.34 Å, 4 La at 3.22–3.37 Å
Volume 214.1 Å³ per formula unit, formation energy -10.92 eV per formula unit
Same arrangement of atoms: Pr2UTe4